# Crystal structures (calculated, ±0.05 eV/atom)

### LiZn2Pr2P2O2
Space group R3m (No. 160), 27 atoms in the conventional cell
Cell: a = 4.011 Å, c = 33.356 Å
Li ×3 at 0.3333 0.6667 0.9158; neighbours 1 O at 1.88 Å, 1 Zn at 2.21 Å, 3 P at 2.57 Å
Pr ×3 at 0.6667 0.3333 0.7176; neighbours 4 O at 2.38–2.62 Å, 3 P at 3.08 Å, 3 Zn at 3.60 Å
Pr ×3 at 0.6667 0.3333 0.9668; neighbours 4 O at 2.24–2.32 Å, 3 P at 3.64 Å
Zn ×3 at 0.0000 0.0000 0.8004; neighbours 4 P at 2.43–2.74 Å, 3 Zn at 2.84 Å, 3 Pr at 3.60 Å
Zn ×3 at 0.3333 0.6667 0.8497; neighbours 1 Li at 2.21 Å, 4 P at 2.38–2.56 Å, 3 Zn at 2.84 Å
P ×3 at 0.0000 0.0000 0.8826; neighbours 4 Zn at 2.56–2.74 Å, 3 Li at 2.57 Å, 3 Pr at 3.64 Å
P ×3 at 0.3333 0.6667 0.7783; neighbours 4 Zn at 2.38–2.43 Å, 3 Pr at 3.08 Å
O ×3 at 0.3333 0.6667 0.9722; neighbours 1 Li at 1.88 Å, 4 Pr at 2.32–2.62 Å
O ×3 at 0.0000 0.0000 0.7008; neighbours 4 Pr at 2.24–2.38 Å
Volume 154.9 Å³ per formula unit, formation energy -1.653 eV/atom

### PrAg2
Space group P6/mmm (No. 191), 3 atoms in the conventional cell
Cell: a = 4.818 Å, c = 3.367 Å
Pr ×1 at 0.0000 0.0000 0.0000; neighbours 12 Ag at 3.25 Å, 8 Pr at 3.37–4.82 Å
Ag ×2 at 0.3333 0.6667 0.5000; neighbours 5 Ag at 2.78–3.37 Å, 6 Pr at 3.25 Å
Volume 67.7 Å³ per formula unit, formation energy -0.242 eV/atom
Same arrangement of atoms: NdCd2, ThAg2

### Dy5Pd2Sb
Space group I4/mcm (No. 140), 32 atoms in the conventional cell
Cell: a = 7.726 Å, c = 13.247 Å
Dy ×4 at 0.0000 0.0000 0.5000; neighbours 4 Pd at 3.01 Å, 2 Sb at 3.31 Å, 8 Dy at 3.48 Å
Dy ×16 at 0.6568 0.1568 0.1430; neighbours 3 Pd at 2.95 Å, 2 Sb at 3.24 Å, 11 Dy at 3.43–4.12 Å
Sb ×4 at 0.5000 0.5000 0.2500; neighbours 10 Dy at 3.24–3.31 Å
Pd ×8 at 0.1352 0.6352 0.0000; neighbours 8 Dy at 2.95–3.01 Å, 1 Pd at 2.95 Å
Volume 197.7 Å³ per formula unit, formation energy -0.842 eV/atom
Same arrangement of atoms: Ho5Ni2Sb, Ho5Ni2Bi, Y5Ni2Bi, Ho5Pd2Bi

### Y5Os4Ge10
Space group P4/mbm (No. 127), 38 atoms in the conventional cell
Cell: a = 12.984 Å, c = 4.279 Å
Y ×2 at 0.0000 0.0000 0.0000; neighbours 12 Ge at 2.98–3.34 Å, 4 Os at 3.21 Å, 2 Y at 4.28 Å
Y ×4 at 0.1726 0.6726 0.5000; neighbours 8 Ge at 2.88–3.07 Å, 4 Os at 3.11 Å, 5 Y at 3.82–4.28 Å
Y ×4 at 0.3837 0.8837 0.5000; neighbours 10 Ge at 3.27–3.32 Å, 4 Os at 3.29 Å, 6 Y at 3.82–4.28 Å
Ge ×4 at 0.0677 0.5677 0.0000; neighbours 1 Ge at 2.49 Å, 2 Os at 2.49 Å, 6 Y at 2.88–3.27 Å
Ge ×8 at 0.1641 0.1982 0.0000; neighbours 2 Os at 2.45–2.57 Å, 1 Ge at 2.53 Å, 5 Y at 3.03–3.34 Å
Ge ×8 at 0.1591 0.0065 0.5000; neighbours 2 Os at 2.43 Å, 4 Y at 2.98–3.32 Å
Os ×8 at 0.2467 0.0183 0.0000; neighbours 5 Ge at 2.43–2.57 Å, 5 Y at 3.11–3.29 Å
Volume 360.7 Å³ per formula unit, formation energy -0.602 eV/atom
Same arrangement of atoms: Sc5Co4Si10, Tm5Ir4Si10, Sc5Rh4Si10, Y5Ir4Si10

---

### Mg16ErAl12
Space group R3m (No. 160), 87 atoms in the conventional cell
Cell: a = 15.046 Å, c = 8.851 Å
Er ×3 at 0.3333 0.6667 0.2951
Mg ×9 at 0.8867 0.4433 0.8348
Mg ×3 at 0.0000 0.0000 0.0023
Mg ×9 at 0.0660 0.5330 0.2169
Mg ×9 at 0.8945 0.4473 0.4501
Mg ×18 at 0.0263 0.6611 0.9722
Al ×9 at 0.0910 0.5455 0.7353
Al ×9 at 0.2115 0.6057 0.9789
Al ×18 at 0.8489 0.5137 0.1480
Volume 578.5 Å³ per formula unit, formation energy -0.075 eV/atom

### Ca2Ni3O8
Space group P6_3mc (No. 186), 26 atoms in the conventional cell
Cell: a = 5.776 Å, c = 10.379 Å
Ca ×2 at 0.3333 0.6667 0.5252
Ca ×2 at 0.3333 0.6667 0.9396
Ni ×6 at 0.8348 0.1652 0.7466
O ×6 at 0.1517 0.3034 0.6533
O ×6 at 0.4797 0.9595 0.3452
O ×2 at 0.0000 0.0000 0.8368
O ×2 at 0.6667 0.3333 0.6564
Volume 150.0 Å³ per formula unit, formation energy -1.512 eV/atom

### Fe3H12C2P3N2O13F2
Space group P2_1/c (No. 14), 148 atoms in the conventional cell
Cell: a = 8.699 Å, b = 10.234 Å, c = 18.425 Å, β = 116.80 °
Fe ×4 at 0.0735 0.1886 0.8011
Fe ×4 at 0.6979 0.3551 0.7663
Fe ×4 at 0.9976 0.1542 0.5930
P ×4 at 0.3688 0.1635 0.7453
P ×4 at 0.8620 0.3869 0.6532
P ×4 at 0.0503 0.3743 0.9333
H ×4 at 0.4253 0.0904 0.0698
H ×4 at 0.2458 0.0772 0.9811
H ×4 at 0.2516 0.1822 0.0501
H ×4 at 0.6405 0.8737 0.6582
H ×4 at 0.7838 0.9896 0.7004
H ×4 at 0.6054 0.9855 0.7139
H ×4 at 0.9063 0.9820 0.9342
H ×4 at 0.6957 0.0108 0.8558
H ×4 at 0.7746 0.1035 0.9473
H ×4 at 0.4254 0.0289 0.5732
H ×4 at 0.5797 0.1561 0.6212
H ×4 at 0.6162 0.0395 0.5595
C ×4 at 0.7757 0.0090 0.9209
C ×4 at 0.5611 0.0549 0.6012
N ×4 at 0.2934 0.0914 0.0429
N ×4 at 0.6543 0.9708 0.6732
O ×4 at 0.3037 0.1836 0.8090
O ×4 at 0.6930 0.3723 0.6615
O ×4 at 0.0147 0.3501 0.7335
O ×4 at 0.0425 0.2952 0.0019
O ×4 at 0.1401 0.5068 0.9643
O ×4 at 0.8508 0.2982 0.5834
O ×4 at 0.2324 0.2011 0.6602
O ×4 at 0.1508 0.2946 0.8990
O ×4 at 0.8676 0.4104 0.8686
O ×4 at 0.4283 0.0217 0.7466
O ×4 at 0.8807 0.5282 0.6311
O ×4 at 0.5214 0.2556 0.7679
O ×4 at 0.5052 0.2316 0.9631
F ×4 at 0.8324 0.1889 0.7835
F ×4 at 0.9824 0.0955 0.6946
Volume 366.0 Å³ per formula unit, formation energy -1.337 eV/atom

### Li6V3P8O29
Space group P1 (No. 1), 92 atoms in the conventional cell
Cell: a = 9.545 Å, b = 9.618 Å, c = 13.848 Å, α = 89.57 °, β = 88.92 °, γ = 60.26 °
Li: neighbours 4 O at 1.81–2.46 Å
V: neighbours 6 O at 1.78–2.03 Å
P: neighbours 4 O at 1.46–1.61 Å
O: neighbours 1 to 2 P at 1.46–1.61 Å, 0 to 2 Li at 1.81–2.46 Å, 0 to 1 V at 1.78–2.03 Å
Volume 551.8 Å³ per formula unit, formation energy -2.532 eV/atom

### K2Mg2O3
Space group P4_32_12 (No. 96), 28 atoms in the conventional cell
Cell: a = 6.393 Å, c = 10.203 Å
K ×8 at 0.9322 0.7358 0.3593
Mg ×8 at 0.9280 0.7782 0.8826
O ×8 at 0.9702 0.2630 0.5658
O ×4 at 0.3812 0.3812 0.0000
Volume 104.2 Å³ per formula unit, formation energy -2.267 eV/atom

### SrNi2V2O8
Space group I4_1cd (No. 110), 104 atoms in the conventional cell
Cell: a = 12.107 Å, c = 8.310 Å
Sr ×8 at 0.0000 0.5000 0.9898
V ×16 at 0.7593 0.0802 0.3977
Ni ×16 at 0.3301 0.8333 0.7688
O ×16 at 0.1471 0.9967 0.9924
O ×16 at 0.8388 0.6673 0.0116
O ×16 at 0.1577 0.1782 0.2783
O ×16 at 0.3290 0.9989 0.7955
Volume 152.3 Å³ per formula unit, formation energy -2.306 eV/atom

### SrRu4Sb12
Space group Im-3 (No. 204), 34 atoms in the conventional cell
Cell: a = 9.273 Å
Sr ×2 at 0.0000 0.0000 0.0000
Sb ×24 at 0.3431 0.1579 0.0000
Ru ×8 at 0.7500 0.7500 0.2500
Volume 398.6 Å³ per formula unit, formation energy -0.376 eV/atom

### Li2Co3NiO8
Space group R-3m (No. 166), 42 atoms in the conventional cell
Cell: a = 5.610 Å, c = 13.765 Å
Li ×6 at 0.3333 0.6667 0.7937
Co ×9 at 0.5000 0.5000 0.0000
Ni ×3 at 0.6667 0.3333 0.8333
O ×18 at 0.5179 0.0357 0.7461
O ×6 at 0.0000 0.0000 0.7361
Volume 125.1 Å³ per formula unit, formation energy -1.461 eV/atom